Crystal structures (calculated, ±5 kJ/mol per atom)

Zn2TiO4
Space group P4_122 (No. 91), 28 atoms in the conventional cell
Cell: a = 5.988 Å, c = 8.379 Å
Ti ×4 at 0.5000 0.2380 0.0000
Zn ×4 at 0.2534 0.2534 0.3750
Zn ×4 at 0.0000 0.2448 0.0000
O ×8 at 0.9743 0.7346 0.2494
O ×8 at 0.5160 0.2657 0.2325
Volume 75.1 Å³ per formula unit, formation energy −1657 kJ/mol

NdAl2Si2
Space group P-3m1 (No. 164), 5 atoms in the conventional cell
Cell: a = 4.179 Å, c = 6.797 Å
Nd ×1 at 0.0000 0.0000 0.5000
Al ×2 at 0.3333 0.6667 0.1396
Si ×2 at 0.3333 0.6667 0.7660
Volume 102.8 Å³ per formula unit, formation energy −214 kJ/mol

ZnH36C60N12
Space group P-1 (No. 2), 109 atoms in the conventional cell
Cell: a = 9.841 Å, b = 10.063 Å, c = 10.425 Å, α = 77.80 °, β = 80.35 °, γ = 79.25 °
Zn ×1 at 0.0000 0.0000 0.0000
H ×2 at 0.8717 0.2702 0.9237
H ×2 at 0.8112 0.2181 0.0768
H ×2 at 0.9657 0.2651 0.0412
H ×2 at 0.7219 0.9981 0.0037
H ×2 at 0.8044 0.9893 0.8537
H ×2 at 0.8117 0.8511 0.9677
H ×2 at 0.9793 0.9866 0.2681
H ×2 at 0.8238 0.9741 0.2389
H ×2 at 0.9432 0.8393 0.2516
H ×2 at 0.5231 0.1954 0.0650
H ×2 at 0.4601 0.0546 0.0766
H ×2 at 0.5363 0.0747 0.1960
H ×2 at 0.0598 0.4214 0.1641
H ×2 at 0.1209 0.4501 0.0070
H ×2 at 0.2180 0.3571 0.1127
H ×2 at 0.0345 0.1052 0.4410
H ×2 at 0.1943 0.0719 0.3726
H ×2 at 0.0844 0.1920 0.2971
C ×2 at 0.6433 0.4965 0.1656
C ×2 at 0.7588 0.5129 0.2197
C ×2 at 0.5890 0.3681 0.2028
C ×2 at 0.5666 0.1786 0.3950
C ×2 at 0.8283 0.6075 0.3799
C ×2 at 0.6438 0.6790 0.6886
C ×2 at 0.8236 0.4012 0.3127
C ×2 at 0.5984 0.8250 0.3529
C ×2 at 0.1987 0.7372 0.4190
C ×2 at 0.1447 0.6085 0.4563
C ×2 at 0.7712 0.2764 0.3486
C ×2 at 0.5523 0.1440 0.6376
C ×2 at 0.6332 0.1458 0.5137
C ×2 at 0.8665 0.4595 0.4117
C ×2 at 0.6486 0.7476 0.2479
C ×2 at 0.6000 0.4531 0.8200
C ×2 at 0.7795 0.6824 0.4817
C ×2 at 0.5266 0.6072 0.1513
C ×2 at 0.5292 0.7303 0.1926
C ×2 at 0.6627 0.7930 0.4680
C ×2 at 0.7620 0.6406 0.2610
C ×2 at 0.7202 0.3883 0.7512
C ×2 at 0.7178 0.2606 0.7093
C ×2 at 0.6518 0.2596 0.2929
C ×2 at 0.7596 0.2064 0.4849
C ×2 at 0.7679 0.6121 0.6180
C ×2 at 0.8054 0.4690 0.6488
C ×2 at 0.5950 0.2023 0.7369
C ×2 at 0.4386 0.3992 0.2118
C ×2 at 0.5791 0.7912 0.5960
N ×2 at 0.8999 0.2141 0.0110
N ×2 at 0.8108 0.9544 0.9516
N ×2 at 0.9275 0.9422 0.2150
N ×2 at 0.5420 0.0918 0.0958
N ×2 at 0.1187 0.3764 0.0902
N ×2 at 0.0940 0.0957 0.3528
Volume 982.4 Å³ per formula unit, formation energy 789 kJ/mol

Fe4O3F5
Space group P1 (No. 1), 24 atoms in the conventional cell
Cell: a = 4.733 Å, b = 6.042 Å, c = 9.902 Å, α = 107.67 °, β = 90.37 °, γ = 90.11 °
Fe ×1 at 0.5618 0.1972 0.6372
Fe ×1 at 0.4943 0.4393 0.1305
Fe ×1 at 0.4425 0.9276 0.1032
Fe ×1 at 0.4941 0.6705 0.6023
Fe ×1 at 0.9398 0.0713 0.8985
Fe ×1 at 0.9923 0.3294 0.3982
Fe ×1 at 0.9981 0.5603 0.8689
Fe ×1 at 0.0572 0.8036 0.3640
O ×1 at 0.2014 0.6115 0.4683
O ×1 at 0.1702 0.8653 0.9623
O ×1 at 0.3156 0.7357 0.2170
O ×1 at 0.6699 0.1455 0.0434
O ×1 at 0.7026 0.3886 0.5302
O ×1 at 0.8183 0.2551 0.7830
F ×1 at 0.2169 0.1132 0.4792
F ×1 at 0.1926 0.3538 0.9839
F ×1 at 0.3265 0.9813 0.7073
F ×1 at 0.3163 0.4810 0.7172
F ×1 at 0.2852 0.2390 0.2336
F ×1 at 0.6822 0.6371 0.0254
F ×1 at 0.7144 0.8862 0.5161
F ×1 at 0.8029 0.5166 0.2784
F ×1 at 0.7781 0.7734 0.7652
F ×1 at 0.8267 0.0174 0.2868
Volume 134.9 Å³ per formula unit, formation energy −2490 kJ/mol

LiReO4
Space group P-1 (No. 2), 36 atoms in the conventional cell
Cell: a = 6.878 Å, b = 8.359 Å, c = 9.593 Å, α = 96.67 °, β = 107.02 °, γ = 101.46 °
Li ×2 at 0.5351 0.6164 0.7850
Li ×2 at 0.0368 0.1890 0.9929
Li ×2 at 0.2476 0.8002 0.5921
Re ×2 at 0.7959 0.9044 0.6574
Re ×2 at 0.9940 0.5048 0.7438
Re ×2 at 0.4754 0.2032 0.8785
O ×2 at 0.9302 0.7982 0.5684
O ×2 at 0.1424 0.3737 0.1803
O ×2 at 0.7293 0.1901 0.9579
O ×2 at 0.9559 0.6463 0.1531
O ×2 at 0.2527 0.9300 0.4253
O ×2 at 0.7699 0.3735 0.2563
O ×2 at 0.9452 0.9769 0.8425
O ×2 at 0.5207 0.6232 0.2039
O ×2 at 0.6606 0.9731 0.2531
O ×2 at 0.1580 0.5885 0.4338
O ×2 at 0.3618 0.2215 0.0178
O ×2 at 0.5565 0.7755 0.6441
Volume 84.6 Å³ per formula unit, formation energy −1089 kJ/mol

Cu2U3S7
Space group P6_3 (No. 173), 24 atoms in the conventional cell
Cell: a = 9.700 Å, c = 5.658 Å
U ×6 at 0.8500 0.6200 0.5280
Cu ×2 at 0.3333 0.6667 0.6483
Cu ×2 at 0.0000 0.0000 0.0057
S ×2 at 0.3333 0.6667 0.2493
S ×6 at 0.4886 0.9196 0.7821
S ×6 at 0.8933 0.7379 0.0166
Volume 230.5 Å³ per formula unit, formation energy −1721 kJ/mol

MgLa2Zr2O8
Space group P1 (No. 1), 13 atoms in the conventional cell
Cell: a = 5.770 Å, b = 6.284 Å, c = 6.356 Å, α = 115.51 °, β = 93.54 °, γ = 106.36 °
La ×1 at 0.9147 0.9430 0.0574
La ×1 at 0.4670 0.9550 0.4156
Mg ×1 at 0.4177 0.1190 0.9628
Zr ×1 at 0.2690 0.4853 0.6545
Zr ×1 at 0.7872 0.5223 0.3884
O ×1 at 0.7651 0.2417 0.0613
O ×1 at 0.1516 0.7081 0.5118
O ×1 at 0.3648 0.2689 0.3095
O ×1 at 0.7191 0.7286 0.2362
O ×1 at 0.2745 0.7900 0.9761
O ×1 at 0.3411 0.2448 0.7500
O ×1 at 0.6369 0.7143 0.6755
O ×1 at 0.8912 0.2790 0.5009
Volume 195.1 Å³ per formula unit, formation energy −4356 kJ/mol

C2AsO2F6
Space group P-1 (No. 2), 22 atoms in the conventional cell
Cell: a = 4.609 Å, b = 6.602 Å, c = 10.784 Å, α = 78.95 °, β = 79.35 °, γ = 75.91 °
As ×2 at 0.1131 0.9376 0.1087
C ×2 at 0.6650 0.7351 0.3974
C ×2 at 0.0416 0.1906 0.1974
O ×2 at 0.2449 0.0249 0.9457
O ×2 at 0.2560 0.7077 0.1773
F ×2 at 0.6704 0.5454 0.3762
F ×2 at 0.3866 0.8455 0.4190
F ×2 at 0.8143 0.7277 0.4911
F ×2 at 0.8636 0.1539 0.3067
F ×2 at 0.2961 0.2231 0.2199
F ×2 at 0.9051 0.3570 0.1243
Volume 154.5 Å³ per formula unit, formation energy −1382 kJ/mol


### ScPd2Pb
Space group Fm-3m (No. 225), 16 atoms in the conventional cell
Cell: a = 6.549 Å
Sc ×4 at 0.0000 0.0000 0.0000; neighbours 8 Pd at 2.84 Å, 6 Pb at 3.27 Å
Pd ×8 at 0.2500 0.7500 0.2500; neighbours 4 Sc at 2.84 Å, 4 Pb at 2.84 Å, 6 Pd at 3.27 Å
Pb ×4 at 0.0000 0.5000 0.0000; neighbours 8 Pd at 2.84 Å, 6 Sc at 3.27 Å
Volume 70.2 Å³ per formula unit, formation energy -299 kJ/mol
Same arrangement of atoms: ScMnRh2, Ta2NbPt, Li2ZnCd, ErLuPd2

### NdAlGa
Space group P-6m2 (No. 187), 3 atoms in the conventional cell
Cell: a = 4.341 Å, c = 4.106 Å
Nd ×1 at 0.3333 0.6667 0.0000; neighbours 6 Ga at 3.24 Å, 6 Al at 3.24 Å, 8 Nd at 4.11–4.34 Å
Al ×1 at 0.6667 0.3333 0.5000; neighbours 3 Ga at 2.51 Å, 6 Nd at 3.24 Å
Ga ×1 at 0.0000 0.0000 0.5000; neighbours 3 Al at 2.51 Å, 6 Nd at 3.24 Å
Volume 67.0 Å³ per formula unit, formation energy -196 kJ/mol
Same arrangement of atoms: YCuSi, LaCuGe, PrNiAs, GdZnGe